Relaxed crystal structures (computed, ±0.7 kcal/mol per atom)

Mg14CdNiO16
Space group P4/mmm (No. 123), 32 atoms in the conventional cell
Cell: a = 8.450 Å, c = 4.233 Å
Mg ×2 at 0.5000 0.0000 0.0000; neighbours 6 O at 1.99–2.13 Å
Mg ×4 at 0.5000 0.7484 0.5000; neighbours 6 O at 2.10–2.13 Å
Mg ×4 at 0.0000 0.7447 0.5000; neighbours 6 O at 2.07–2.16 Å
Mg ×4 at 0.7470 0.7470 0.0000; neighbours 6 O at 2.09–2.14 Å
Cd ×1 at 0.0000 0.0000 0.0000; neighbours 6 O at 2.12–2.24 Å
Ni ×1 at 0.5000 0.5000 0.0000; neighbours 6 O at 2.10–2.12 Å
O ×4 at 0.7482 0.5000 0.0000; neighbours 5 Mg at 2.09–2.13 Å, 1 Ni at 2.10 Å
O ×4 at 0.7353 0.0000 0.0000; neighbours 5 Mg at 1.99–2.14 Å, 1 Cd at 2.24 Å
O ×4 at 0.7501 0.7501 0.5000; neighbours 6 Mg at 2.11 Å
O ×1 at 0.5000 0.5000 0.5000; neighbours 4 Mg at 2.10 Å, 2 Ni at 2.12 Å
O ×2 at 0.5000 0.0000 0.5000; neighbours 6 Mg at 2.07–2.13 Å
O ×1 at 0.0000 0.0000 0.5000; neighbours 2 Cd at 2.12 Å, 4 Mg at 2.16 Å
Volume 302.3 Å³ per formula unit, formation energy -2116 kcal/mol
Same arrangement of atoms: Mg14CdCoO16, NaMg14GaO16, Mg14CuVO16, SrMg14YO16

MgCd2Ni4O8
Space group Cm (No. 8), 30 atoms in the conventional cell
Cell: a = 10.491 Å, b = 5.738 Å, c = 6.683 Å, β = 128.21 °
Mg ×2 at 0.8360 0.0000 0.6001; neighbours 6 O at 2.03–2.36 Å
Cd ×2 at 0.6124 0.5000 0.1330; neighbours 6 O at 2.13–2.46 Å
Cd ×2 at 0.8305 0.0000 0.1391; neighbours 6 O at 2.11–2.47 Å
Ni ×2 at 0.8645 0.5000 0.6517; neighbours 6 O at 1.94–2.11 Å
Ni ×2 at 0.8761 0.5000 0.0944; neighbours 4 O at 1.96–2.13 Å
Ni ×4 at 0.1002 0.2548 0.6198; neighbours 6 O at 1.86–2.21 Å
O ×4 at 0.3686 0.7456 0.8765; neighbours 3 Ni at 2.03–2.21 Å, 1 Mg at 2.18 Å, 2 Cd at 2.46 Å
O ×4 at 0.8442 0.2576 0.3973; neighbours 1 Mg at 2.04 Å, 2 Ni at 2.10 Å, 2 Cd at 2.21–2.38 Å
O ×2 at 0.1119 0.0000 0.4536; neighbours 3 Ni at 1.89–2.11 Å, 2 Cd at 2.15–2.34 Å
O ×2 at 0.1190 0.0000 0.8211; neighbours 3 Ni at 1.91–2.13 Å, 1 Cd at 2.13 Å, 1 Mg at 2.36 Å
O ×2 at 0.0914 0.5000 0.7931; neighbours 3 Ni at 1.86–1.94 Å, 1 Cd at 2.11 Å
O ×2 at 0.0947 0.5000 0.4228; neighbours 3 Ni at 1.90–1.96 Å, 1 Mg at 2.03 Å
Volume 158.1 Å³ per formula unit, formation energy -460 kcal/mol

Mg6CdNiO8
Space group P4/mmm (No. 123), 16 atoms in the conventional cell
Cell: a = 4.280 Å, c = 8.510 Å
Mg ×1 at 0.0000 0.0000 0.5000; neighbours 6 O at 2.14 Å
Mg ×1 at 0.5000 0.5000 0.5000; neighbours 6 O at 1.99–2.14 Å
Mg ×4 at 0.0000 0.5000 0.2539; neighbours 6 O at 2.09–2.16 Å
Cd ×1 at 0.5000 0.5000 0.0000; neighbours 6 O at 2.14–2.26 Å
Ni ×1 at 0.0000 0.0000 0.0000; neighbours 6 O at 2.12–2.14 Å
O ×2 at 0.0000 0.0000 0.2490; neighbours 1 Ni at 2.12 Å, 5 Mg at 2.14 Å
O ×2 at 0.5000 0.5000 0.2657; neighbours 5 Mg at 1.99–2.14 Å, 1 Cd at 2.26 Å
O ×2 at 0.0000 0.5000 0.0000; neighbours 2 Cd at 2.14 Å, 2 Ni at 2.14 Å, 2 Mg at 2.16 Å
O ×2 at 0.0000 0.5000 0.5000; neighbours 6 Mg at 2.09–2.14 Å
Volume 155.9 Å³ per formula unit, formation energy -959 kcal/mol
Same arrangement of atoms: Mg6YTiO8, NaMg6CoO8, SrMg6VO8, Mg6CoCuO8